Crystal structures (computed, from a machine-learned potential, ±0.7 kcal/mol per atom)

Na3CoO3
Space group P4_2/mnm (No. 136), 28 atoms in the conventional cell
Cell: a = 9.140 Å, c = 4.418 Å
Na ×8; neighbours 5 O at 2.21–2.94 Å
Na ×4; neighbours 4 O at 2.26–2.32 Å
Co ×4; neighbours 4 O at 1.80–1.88 Å
O ×4; neighbours 2 Co at 1.88 Å, 4 Na at 2.32–2.54 Å
O ×8; neighbours 1 Co at 1.80 Å, 5 Na at 2.21–2.94 Å
Volume 92.3 Å³ per formula unit, formation energy -238 kcal/mol
Same arrangement of atoms: Na3CuO3, Na3AuO3

---

NaCo2O4
Space group P-6m2 (No. 187), 7 atoms in the conventional cell
Cell: a = 2.838 Å, c = 9.776 Å
Na ×1; neighbours 6 O at 2.30 Å
Co ×2; neighbours 6 O at 1.86–1.94 Å
O ×2; neighbours 3 Co at 1.94 Å, 3 Na at 2.30 Å
O ×2; neighbours 3 Co at 1.86 Å
Volume 68.2 Å³ per formula unit, formation energy -206 kcal/mol

---

Na8Co5O14
Space group P-1 (No. 2), 54 atoms in the conventional cell
Cell: a = 8.175 Å, b = 8.340 Å, c = 10.199 Å, α = 103.80 °, β = 103.38 °, γ = 112.42 °
Na ×2; neighbours 6 O at 2.25–2.54 Å
Na ×1; neighbours 6 O at 2.26–2.37 Å
Na ×2; neighbours 6 O at 2.25–2.98 Å
Na ×2; neighbours 6 O at 2.24–2.55 Å
Na ×2; neighbours 6 O at 2.30–2.47 Å
Na ×2; neighbours 6 O at 2.31–2.46 Å
Na ×2; neighbours 6 O at 2.27–2.53 Å
Na ×2; neighbours 6 O at 2.24–2.43 Å
Na ×1; neighbours 6 O at 2.25–2.42 Å
Co ×2; neighbours 6 O at 1.74–2.05 Å
Co ×2; neighbours 6 O at 1.74–2.07 Å
Co ×2; neighbours 6 O at 1.75–2.49 Å
Co ×2; neighbours 6 O at 1.80–1.97 Å
Co ×2; neighbours 6 O at 1.77–2.02 Å
O ×2; neighbours 1 Co at 1.74 Å, 4 Na at 2.27–2.37 Å
O ×2; neighbours 2 Co at 1.91–1.94 Å, 4 Na at 2.25–2.47 Å
O ×2; neighbours 2 Co at 1.90–1.92 Å, 4 Na at 2.31–2.55 Å
O ×2; neighbours 2 Co at 1.86–1.92 Å, 4 Na at 2.33–2.98 Å
O ×2; neighbours 1 Co at 1.74 Å, 4 Na at 2.30–2.54 Å
O ×2; neighbours 2 Co at 1.80–1.90 Å, 3 Na at 2.25–2.39 Å
O ×2; neighbours 2 Co at 1.77–1.91 Å, 3 Na at 2.33 Å
O ×2; neighbours 6 Co at 1.97–2.49 Å
O ×2; neighbours 1 Co at 1.75 Å, 5 Na at 2.32–2.43 Å
O ×2; neighbours 2 Co at 1.81–1.90 Å, 3 Na at 2.27–2.39 Å
O ×2; neighbours 1 Co at 1.85 Å, 5 Na at 2.24–2.46 Å
O ×2; neighbours 3 Co at 1.89–2.05 Å, 2 Na at 2.31–2.41 Å
O ×2; neighbours 3 Co at 1.92–2.09 Å, 3 Na at 2.42–2.52 Å
O ×2; neighbours 2 Co at 1.86–1.95 Å, 4 Na at 2.28–2.53 Å
Volume 291.3 Å³ per formula unit, formation energy -837 kcal/mol

---

Na5CoO4
Space group Pmn2_1 (No. 31), 20 atoms in the conventional cell
Cell: a = 7.557 Å, b = 6.002 Å, c = 5.861 Å
Na ×4; neighbours 5 O at 2.30–2.66 Å
Na ×4; neighbours 4 O at 2.24–2.43 Å
Na ×2; neighbours 4 O at 2.29–2.54 Å
Co ×2; neighbours 4 O at 1.87–1.92 Å
O ×2; neighbours 1 Co at 1.87 Å, 5 Na at 2.33–2.54 Å
O ×2; neighbours 1 Co at 1.92 Å, 7 Na at 2.32–2.66 Å
O ×4; neighbours 1 Co at 1.88 Å, 5 Na at 2.24–2.37 Å
Volume 132.9 Å³ per formula unit, formation energy -344 kcal/mol

---

Na3CoO3
Space group I-43m (No. 217), 56 atoms in the conventional cell
Cell: a = 9.465 Å
Na ×24; neighbours 5 O at 2.33–2.46 Å
Co ×8; neighbours 3 O at 1.77 Å
O ×24; neighbours 1 Co at 1.77 Å, 5 Na at 2.33–2.46 Å
Volume 106.0 Å³ per formula unit, formation energy -238 kcal/mol

---

Na2CoO3
Space group P-1 (No. 2), 12 atoms in the conventional cell
Cell: a = 5.008 Å, b = 5.434 Å, c = 6.097 Å, α = 67.21 °, β = 84.62 °, γ = 78.95 °
Na ×2; neighbours 5 O at 2.28–2.35 Å
Na ×2; neighbours 6 O at 2.38–2.61 Å
Co ×2; neighbours 4 O at 1.71–1.87 Å
O ×2; neighbours 1 Co at 1.71 Å, 4 Na at 2.28–2.56 Å
O ×2; neighbours 1 Co at 1.72 Å, 4 Na at 2.31–2.61 Å
O ×2; neighbours 2 Co at 1.86 Å, 3 Na at 2.28–2.49 Å
Volume 75.0 Å³ per formula unit, formation energy -189 kcal/mol

---

Na4Co7P6O24
Space group Cm (No. 8), 82 atoms in the conventional cell
Cell: a = 10.440 Å, b = 14.314 Å, c = 6.460 Å, β = 105.99 °
Na ×2; neighbours 6 O at 2.41–2.66 Å
Na ×2; neighbours 7 O at 2.41–2.66 Å
Na ×4; neighbours 5 O at 2.27–2.50 Å
Co ×4; neighbours 6 O at 2.01–2.24 Å
Co ×4; neighbours 6 O at 2.02–2.19 Å
Co ×4; neighbours 4 O at 1.97–2.04 Å
Co ×2; neighbours 6 O at 2.04–2.07 Å
P ×2; neighbours 4 O at 1.51–1.57 Å
P ×2; neighbours 4 O at 1.51–1.57 Å
P ×4; neighbours 4 O at 1.51–1.57 Å
P ×4; neighbours 4 O at 1.52–1.56 Å
O ×2; neighbours 1 P at 1.52 Å, 3 Na at 2.36–2.41 Å
O ×2; neighbours 1 P at 1.51 Å, 3 Na at 2.43–2.59 Å
O ×2; neighbours 1 P at 1.51 Å, 1 Co at 2.04 Å
O ×2; neighbours 1 P at 1.51 Å, 1 Co at 2.04 Å, 1 Na at 2.62 Å
O ×4; neighbours 1 P at 1.57 Å, 2 Co at 1.97–2.07 Å, 1 Na at 2.66 Å
O ×4; neighbours 1 P at 1.57 Å, 2 Co at 1.98–2.09 Å
O ×4; neighbours 1 P at 1.52 Å, 1 Co at 2.02 Å, 2 Na at 2.50–2.66 Å
O ×4; neighbours 1 P at 1.51 Å, 1 Co at 2.01 Å, 1 Na at 2.63 Å
O ×4; neighbours 1 P at 1.54 Å, 2 Co at 2.08–2.13 Å
O ×4; neighbours 1 P at 1.54 Å, 2 Co at 2.07–2.11 Å
O ×4; neighbours 1 P at 1.55 Å, 2 Co at 2.07 Å, 1 Na at 2.41 Å
O ×4; neighbours 1 P at 1.57 Å, 2 Co at 2.04–2.19 Å, 1 Na at 2.27 Å
O ×4; neighbours 1 P at 1.56 Å, 2 Co at 2.03–2.24 Å, 1 Na at 2.47 Å
O ×4; neighbours 1 P at 1.55 Å, 2 Co at 2.06–2.10 Å, 1 Na at 2.44 Å
Volume 464.0 Å³ per formula unit, formation energy -2076 kcal/mol

---

Na2CoP2O7
Space group P-1 (No. 2), 24 atoms in the conventional cell
Cell: a = 5.227 Å, b = 6.457 Å, c = 9.270 Å, α = 101.76 °, β = 106.32 °, γ = 104.88 °
Na ×2; neighbours 9 O at 2.25–3.03 Å
Na ×2; neighbours 8 O at 2.39–2.89 Å
Co ×2; neighbours 6 O at 2.07–2.13 Å
P ×2; neighbours 4 O at 1.50–1.60 Å
P ×2; neighbours 4 O at 1.50–1.62 Å
O ×2; neighbours 1 P at 1.53 Å, 2 Co at 2.09–2.13 Å, 1 Na at 2.87 Å
O ×2; neighbours 1 P at 1.50 Å, 1 Co at 2.09 Å, 2 Na at 2.40–2.95 Å
O ×2; neighbours 1 P at 1.51 Å, 1 Co at 2.07 Å, 3 Na at 2.29–3.03 Å
O ×2; neighbours 2 P at 1.60–1.62 Å, 2 Na at 2.39–2.96 Å
O ×2; neighbours 1 P at 1.53 Å, 1 Co at 2.09 Å, 3 Na at 2.41–2.60 Å
O ×2; neighbours 1 P at 1.50 Å, 4 Na at 2.25–2.89 Å
O ×2; neighbours 1 P at 1.51 Å, 1 Co at 2.09 Å, 2 Na at 2.48–2.57 Å
Volume 138.5 Å³ per formula unit, formation energy -657 kcal/mol